# Crystal structures (computed, machine-learned potential, ±4 kJ/mol per atom)

Tl2CuSe2
Space group Cmmm (No. 65), 10 atoms in the conventional cell
Cell: a = 7.815 Å, b = 7.929 Å, c = 3.779 Å
Tl ×4; neighbours 8 Se at 3.08–3.66 Å
Cu ×2; neighbours 2 Se at 2.28 Å
Se ×4; neighbours 1 Cu at 2.28 Å, 8 Tl at 3.08–3.66 Å
Volume 117.1 Å³ per formula unit, formation energy -84 kJ/mol

---

Tl5Cu14Se10
Space group C2/m (No. 12), 58 atoms in the conventional cell
Cell: a = 18.012 Å, b = 3.902 Å, c = 18.083 Å, β = 116.82 °
Tl ×4; neighbours 7 Se at 3.21–3.68 Å
Tl ×4; neighbours 7 Se at 3.27–3.48 Å
Tl ×2; neighbours 8 Se at 3.34–3.38 Å
Cu ×4; neighbours 3 Se at 2.42–2.46 Å
Cu ×4; neighbours 3 Se at 2.43–2.48 Å
Cu ×4; neighbours 3 Se at 2.36–2.48 Å
Cu ×4; neighbours 4 Se at 2.38–2.66 Å
Cu ×4; neighbours 4 Se at 2.39–2.71 Å
Cu ×4; neighbours 4 Se at 2.47–2.59 Å
Cu ×4; neighbours 3 Se at 2.38–2.51 Å
Se ×4; neighbours 4 Cu at 2.38–2.51 Å, 4 Tl at 3.27–3.37 Å
Se ×4; neighbours 6 Cu at 2.39–2.71 Å, 3 Tl at 3.36–3.68 Å
Se ×4; neighbours 4 Cu at 2.36–2.52 Å, 4 Tl at 3.29–3.34 Å
Se ×4; neighbours 6 Cu at 2.46–2.66 Å, 3 Tl at 3.34–3.48 Å
Se ×4; neighbours 4 Cu at 2.38–2.48 Å, 4 Tl at 3.21–3.38 Å
Volume 567.1 Å³ per formula unit, formation energy -840 kJ/mol

---

Tl2CuSe2
Space group P4/mmm (No. 123), 5 atoms in the conventional cell
Cell: a = 2.941 Å, c = 14.060 Å
Tl ×2; neighbours 1 Se at 3.13 Å
Cu ×1; neighbours 2 Se at 2.28 Å
Se ×2; neighbours 1 Cu at 2.28 Å, 1 Tl at 3.13 Å
Volume 121.6 Å³ per formula unit, formation energy 60 kJ/mol

---

Tl2Cu2Zr3Se8
Space group C2/m (No. 12), 30 atoms in the conventional cell
Cell: a = 14.356 Å, b = 3.809 Å, c = 14.280 Å, β = 113.57 °
Zr ×2; neighbours 6 Se at 2.69 Å
Zr ×4; neighbours 6 Se at 2.67–2.71 Å
Tl ×4; neighbours 8 Se at 3.23–3.62 Å
Cu ×4; neighbours 4 Se at 2.42–2.45 Å
Se ×4; neighbours 2 Cu at 2.45 Å, 2 Zr at 2.67–2.69 Å, 2 Tl at 3.23 Å
Se ×4; neighbours 3 Zr at 2.68–2.71 Å, 1 Tl at 3.34 Å
Se ×4; neighbours 1 Cu at 2.42 Å, 2 Zr at 2.68 Å, 2 Tl at 3.29 Å
Se ×4; neighbours 1 Cu at 2.42 Å, 2 Zr at 2.70 Å, 3 Tl at 3.29–3.62 Å
Volume 357.8 Å³ per formula unit, formation energy -1609 kJ/mol

---

Cu2U3Se7
Space group P6_3 (No. 173), 24 atoms in the conventional cell
Cell: a = 10.122 Å, c = 5.909 Å
U ×6; neighbours 8 Se at 2.77–3.18 Å
Cu ×2; neighbours 4 Se at 2.38 Å
Cu ×2; neighbours 3 Se at 2.33 Å
Se ×6; neighbours 1 Cu at 2.38 Å, 3 U at 2.77–3.03 Å
Se ×6; neighbours 1 Cu at 2.33 Å, 4 U at 2.94–3.18 Å
Se ×2; neighbours 1 Cu at 2.39 Å, 3 U at 2.88 Å
Volume 262.1 Å³ per formula unit, formation energy -1471 kJ/mol

---

Cu3VSe4
Space group P-43m (No. 215), 8 atoms in the conventional cell
Cell: a = 5.552 Å
V ×1; neighbours 4 Se at 2.36 Å
Cu ×3; neighbours 4 Se at 2.39 Å
Se ×4; neighbours 1 V at 2.36 Å, 3 Cu at 2.39 Å
Volume 171.1 Å³ per formula unit, formation energy -431 kJ/mol

---

ZnCu3VSe4
Space group P-43m (No. 215), 9 atoms in the conventional cell
Cell: a = 5.646 Å
V ×1; neighbours 4 Se at 2.43 Å
Zn ×1; neighbours 4 Se at 2.46 Å
Cu ×3; neighbours 4 Se at 2.44 Å
Se ×4; neighbours 1 V at 2.43 Å, 3 Cu at 2.44 Å, 1 Zn at 2.46 Å
Volume 180.0 Å³ per formula unit, formation energy -360 kJ/mol

---

Cu2WSe4
Space group I-42m (No. 121), 14 atoms in the conventional cell
Cell: a = 5.542 Å, c = 10.609 Å
Cu ×4; neighbours 4 Se at 2.42 Å
W ×2; neighbours 4 Se at 2.36 Å
Se ×8; neighbours 1 W at 2.36 Å, 2 Cu at 2.42 Å
Volume 162.9 Å³ per formula unit, formation energy -240 kJ/mol